## Relaxed crystal structures (calculated, ±0.05 eV/atom)

### PmHg2In
Space group Fm-3m (No. 225), 16 atoms in the conventional cell
Cell: a = 7.212 Å
Pm ×4 at 0.0000 0.0000 0.0000
In ×4 at 0.5000 0.5000 0.5000
Hg ×8 at 0.2500 0.7500 0.7500
Volume 93.8 Å³ per formula unit, formation energy -0.548 eV/atom
Same arrangement of atoms: HoErCu2, CaCeCd2, NaGdTl2, HoLuTl2

### Cu17Zn35
Space group P1 (No. 1), 52 atoms in the conventional cell
Cell: a = 7.666 Å, b = 7.687 Å, c = 12.501 Å, α = 89.89 °, β = 89.95 °, γ = 70.30 °
Zn ×1 at 0.0002 0.8081 0.0024
Zn ×1 at 0.5007 0.2904 0.4976
Zn ×1 at 0.7114 0.5001 0.4979
Zn ×1 at 0.2275 0.9998 0.0040
Zn ×1 at 0.8865 0.1152 0.1153
Zn ×1 at 0.3923 0.6074 0.6106
Zn ×1 at 0.3884 0.6136 0.3834
Zn ×1 at 0.8845 0.1136 0.8863
Zn ×1 at 0.7486 0.6549 0.0011
Zn ×1 at 0.2328 0.1547 0.5005
Zn ×1 at 0.1299 0.5217 0.1322
Zn ×1 at 0.6382 0.0150 0.6314
Zn ×1 at 0.6483 0.0106 0.3680
Zn ×1 at 0.1268 0.5286 0.8738
Zn ×1 at 0.8475 0.7667 0.5030
Zn ×1 at 0.3472 0.2808 0.0031
Zn ×1 at 0.9881 0.3554 0.3644
Zn ×1 at 0.4981 0.8379 0.8643
Zn ×1 at 0.4972 0.8382 0.1374
Zn ×1 at 0.9834 0.3579 0.6325
Zn ×1 at 0.9701 0.0312 0.3136
Zn ×1 at 0.4545 0.5249 0.8115
Zn ×1 at 0.5411 0.1558 0.1802
Zn ×1 at 0.0491 0.6609 0.6800
Zn ×1 at 0.8269 0.4593 0.1779
Zn ×1 at 0.3347 0.9493 0.6764
Zn ×1 at 0.4612 0.5201 0.1851
Zn ×1 at 0.9628 0.0272 0.6850
Zn ×1 at 0.3354 0.9625 0.3213
Zn ×1 at 0.8212 0.4637 0.8225
Zn ×1 at 0.0410 0.6667 0.3231
Zn ×1 at 0.5461 0.1584 0.8212
Zn ×1 at 0.1758 0.1862 0.8208
Zn ×1 at 0.6423 0.3650 0.9988
Zn ×1 at 0.1412 0.8599 0.4996
Cu ×1 at 0.3188 0.3270 0.3219
Cu ×1 at 0.8223 0.8257 0.8222
Cu ×1 at 0.8215 0.8272 0.1781
Cu ×1 at 0.3210 0.3217 0.6757
Cu ×1 at 0.3531 0.6461 0.9997
Cu ×1 at 0.8555 0.1465 0.4996
Cu ×1 at 0.1724 0.1860 0.1781
Cu ×1 at 0.6768 0.6815 0.6755
Cu ×1 at 0.6765 0.6817 0.3227
Cu ×1 at 0.9977 0.3358 0.9993
Cu ×1 at 0.4959 0.8407 0.4985
Cu ×1 at 0.6508 0.0057 0.0005
Cu ×1 at 0.1579 0.5038 0.4998
Cu ×1 at 0.6746 0.3246 0.3249
Cu ×1 at 0.1738 0.8326 0.8275
Cu ×1 at 0.1774 0.8260 0.1760
Cu ×1 at 0.6731 0.3255 0.6739
Volume 693.6 Å³ per formula unit, formation energy -0.109 eV/atom

### Tl3VSe4
Space group I-43m (No. 217), 16 atoms in the conventional cell
Cell: a = 7.651 Å
Tl ×6 at 0.0000 0.5000 0.0000
V ×2 at 0.5000 0.5000 0.5000
Se ×8 at 0.3270 0.3270 0.3270
Volume 223.9 Å³ per formula unit, formation energy -0.531 eV/atom
Same arrangement of atoms: K3SbS4, Na3SbSe4, Tl3NbSe4, Na3PSe4

### ErZrSb
Space group I4/mmm (No. 139), 12 atoms in the conventional cell
Cell: a = 4.236 Å, c = 16.247 Å
Er ×4 at 0.0000 0.0000 0.6753
Zr ×4 at 0.5000 0.0000 0.5000
Sb ×4 at 0.5000 0.5000 0.6344
Volume 72.9 Å³ per formula unit, formation energy -0.948 eV/atom
Same arrangement of atoms: TmZrSb, SmScSi, TbScGe, TbZrSb

### Tl2Be2ZnO6F8
Space group P2_1/c (No. 14), 38 atoms in the conventional cell
Cell: a = 5.123 Å, b = 14.069 Å, c = 7.383 Å, β = 105.50 °
Be ×4 at 0.2571 0.8672 0.1289
Tl ×4 at 0.3360 0.2178 0.1704
Zn ×2 at 0.5000 0.0000 0.5000
O ×4 at 0.7927 0.8316 0.5063
O ×4 at 0.5681 0.6395 0.0836
O ×4 at 0.0891 0.9895 0.5686
F ×4 at 0.5295 0.8442 0.0729
F ×4 at 0.0218 0.6229 0.4542
F ×4 at 0.3192 0.9589 0.2505
F ×4 at 0.2229 0.7816 0.2514
Volume 256.4 Å³ per formula unit, formation energy -1.750 eV/atom

### MgIn5
Space group Amm2 (No. 38), 12 atoms in the conventional cell
Cell: a = 5.340 Å, b = 3.352 Å, c = 16.592 Å
Mg ×2 at 0.5000 0.0000 0.7801
In ×2 at 0.0000 0.0000 0.9984
In ×2 at 0.0000 0.5000 0.8293
In ×2 at 0.0000 0.0000 0.6658
In ×2 at 0.5000 0.5000 0.9431
In ×2 at 0.5000 0.5000 0.6159
Volume 148.5 Å³ per formula unit, formation energy -0.013 eV/atom